# Relaxed crystal structures (computed, from a machine-learned potential, ±0.05 eV per atom)

### KInHBP2O9
Space group P-1 (No. 2), 30 atoms in the conventional cell
Cell: a = 5.232 Å, b = 8.152 Å, c = 8.427 Å, α = 88.65 °, β = 79.75 °, γ = 87.03 °
K ×2 at 0.2795 0.1753 0.8869; neighbours 10 O at 2.75–3.02 Å
In ×2 at 0.2749 0.6936 0.8010; neighbours 6 O at 2.11–2.17 Å
B ×2 at 0.1081 0.7643 0.4434; neighbours 4 O at 1.45–1.48 Å
P ×2 at 0.2183 0.5663 0.1882; neighbours 4 O at 1.51–1.56 Å
P ×2 at 0.8051 0.9263 0.6987; neighbours 4 O at 1.51–1.55 Å
H ×2 at 0.4367 0.6374 0.4789; neighbours 1 O at 0.97 Å
O ×2 at 0.2588 0.6951 0.0526; neighbours 1 P at 1.53 Å, 1 In at 2.11 Å, 2 K at 2.82–2.92 Å
O ×2 at 0.2809 0.6839 0.5446; neighbours 1 H at 0.97 Å, 1 B at 1.47 Å, 1 In at 2.16 Å
O ×2 at 0.0318 0.9160 0.7891; neighbours 1 P at 1.52 Å, 1 In at 2.17 Å, 2 K at 2.75–3.02 Å
O ×2 at 0.5577 0.8702 0.8012; neighbours 1 P at 1.51 Å, 1 In at 2.12 Å, 2 K at 2.86–2.91 Å
O ×2 at 0.9116 0.5828 0.8566; neighbours 1 P at 1.51 Å, 1 In at 2.12 Å, 1 K at 2.96 Å
O ×2 at 0.8679 0.8241 0.5427; neighbours 1 B at 1.45 Å, 1 P at 1.55 Å
O ×2 at 0.0321 0.6490 0.3330; neighbours 1 B at 1.46 Å, 1 P at 1.56 Å, 1 K at 2.97 Å
O ×2 at 0.7425 0.1059 0.6501; neighbours 1 B at 1.48 Å, 1 P at 1.55 Å, 1 K at 2.89 Å
O ×2 at 0.4795 0.5214 0.2410; neighbours 1 P at 1.54 Å, 1 In at 2.12 Å, 1 K at 2.93 Å
Volume 176.6 Å³ per formula unit, formation energy -36.31 eV per formula unit

### Mg14YW
Space group P-6m2 (No. 187), 16 atoms in the conventional cell
Cell: a = 6.378 Å, c = 10.101 Å
Y ×1 at 0.6667 0.3333 0.0000; neighbours 12 Mg at 3.19–3.23 Å
Mg ×3 at 0.6802 0.8401 0.0000; neighbours 10 Mg at 3.06–3.32 Å, 2 Y at 3.19 Å
Mg ×3 at 0.6606 0.8303 0.5000; neighbours 10 Mg at 3.02–3.25 Å, 2 W at 3.19 Å
Mg ×6 at 0.8278 0.1722 0.2665; neighbours 1 W at 2.95 Å, 10 Mg at 3.02–3.29 Å, 1 Y at 3.23 Å
Mg ×2 at 0.3333 0.6667 0.2358; neighbours 12 Mg at 3.06–3.22 Å
W ×1 at 0.6667 0.3333 0.5000; neighbours 12 Mg at 2.95–3.19 Å
Volume 355.8 Å³ per formula unit, formation energy 2.74 eV per formula unit
Same arrangement of atoms: Mg14ZrZn, BaMg14Sn, SrMg14Sn, KMg14Nb

### SrMg14FeO16
Space group Pmmm (No. 47), 32 atoms in the conventional cell
Cell: a = 4.335 Å, b = 8.501 Å, c = 8.554 Å
Sr ×1 at 0.0000 0.0000 0.0000; neighbours 6 O at 2.17–2.32 Å
Mg ×1 at 0.0000 0.5000 0.5000; neighbours 6 O at 2.05–2.17 Å
Mg ×1 at 0.0000 0.0000 0.5000; neighbours 6 O at 1.96–2.17 Å
Mg ×2 at 0.5000 0.2594 0.0000; neighbours 6 O at 2.05–2.21 Å
Mg ×2 at 0.5000 0.2518 0.5000; neighbours 6 O at 2.11–2.17 Å
Mg ×2 at 0.5000 0.5000 0.7493; neighbours 6 O at 2.12–2.17 Å
Mg ×2 at 0.5000 0.0000 0.7400; neighbours 6 O at 2.05–2.22 Å
Mg ×4 at 0.0000 0.2557 0.7423; neighbours 6 O at 2.07–2.21 Å
Fe ×1 at 0.0000 0.5000 0.0000; neighbours 6 O at 1.95–2.23 Å
O ×2 at 0.0000 0.5000 0.7392; neighbours 5 Mg at 2.05–2.17 Å, 1 Fe at 2.23 Å
O ×2 at 0.0000 0.0000 0.7286; neighbours 5 Mg at 1.96–2.18 Å, 1 Sr at 2.32 Å
O ×4 at 0.5000 0.2501 0.7504; neighbours 6 Mg at 2.12–2.17 Å
O ×1 at 0.5000 0.5000 0.0000; neighbours 4 Mg at 2.05–2.14 Å, 2 Fe at 2.17 Å
O ×1 at 0.5000 0.0000 0.0000; neighbours 2 Sr at 2.17 Å, 4 Mg at 2.21–2.22 Å
O ×1 at 0.5000 0.5000 0.5000; neighbours 6 Mg at 2.11–2.17 Å
O ×1 at 0.5000 0.0000 0.5000; neighbours 6 Mg at 2.05–2.17 Å
O ×2 at 0.0000 0.2705 0.0000; neighbours 1 Fe at 1.95 Å, 4 Mg at 2.17–2.21 Å, 1 Sr at 2.30 Å
O ×2 at 0.0000 0.2530 0.5000; neighbours 6 Mg at 2.07–2.17 Å
Volume 315.2 Å³ per formula unit, formation energy -93.34 eV per formula unit

### Cs8Ga11
Space group R-3c (No. 167), 114 atoms in the conventional cell
Cell: a = 9.835 Å, c = 50.171 Å
Cs ×36 at 0.0386 0.3015 0.1443; neighbours 7 Ga at 3.64–4.13 Å, 10 Cs at 3.99–6.08 Å
Cs ×12 at 0.3333 0.6667 0.0874; neighbours 9 Ga at 3.86–4.18 Å, 12 Cs at 4.29–6.08 Å
Ga ×18 at 0.8117 0.0000 0.2500; neighbours 6 Ga at 2.62–2.92 Å, 4 Cs at 3.64–4.18 Å
Ga ×12 at 0.6667 0.3333 0.1284; neighbours 6 Ga at 2.67–2.92 Å, 6 Cs at 3.91–4.13 Å
Ga ×36 at 0.4129 0.3384 0.1107; neighbours 4 Ga at 2.62–2.75 Å, 6 Cs at 3.65–4.07 Å
Volume 700.4 Å³ per formula unit, formation energy -3.37 eV per formula unit

### Li2IO
Space group Pnma (No. 62), 16 atoms in the conventional cell
Cell: a = 10.331 Å, b = 5.829 Å, c = 5.421 Å
Li ×8 at 0.4078 0.0011 0.3690; neighbours 2 O at 1.89 Å, 4 I at 2.93–3.40 Å
I ×4 at 0.1603 0.2500 0.4191; neighbours 8 Li at 2.93–3.40 Å
O ×4 at 0.0115 0.2500 0.0261; neighbours 4 Li at 1.89 Å
Volume 81.6 Å³ per formula unit, formation energy -5.19 eV per formula unit

### PbBi3Te5
Space group P3m1 (No. 156), 9 atoms in the conventional cell
Cell: a = 4.513 Å, c = 17.081 Å
Bi ×1 at 0.3333 0.6667 0.0001; neighbours 6 Te at 3.14–3.20 Å
Bi ×1 at 0.6667 0.3333 0.7753; neighbours 6 Te at 3.06–3.34 Å
Bi ×1 at 0.0000 0.0000 0.2229; neighbours 6 Te at 3.09–3.25 Å
Te ×1 at 0.6667 0.3333 0.1089; neighbours 6 Bi at 3.20–3.25 Å
Te ×1 at 0.0000 0.0000 0.8972; neighbours 6 Bi at 3.14–3.34 Å
Te ×1 at 0.0000 0.0000 0.5432; neighbours 3 Pb at 3.05 Å
Te ×1 at 0.3333 0.6667 0.3203; neighbours 3 Bi at 3.09 Å, 3 Pb at 3.43 Å
Te ×1 at 0.3333 0.6667 0.6813; neighbours 3 Bi at 3.06 Å
Pb ×1 at 0.6667 0.3333 0.4507; neighbours 6 Te at 3.05–3.43 Å
Volume 301.3 Å³ per formula unit, formation energy -1.57 eV per formula unit

* * *

# Crystal structures of Ni22InB6 (±19 kJ/mol)

a) Fm-3m, 285.9 Å³ per formula unit, relative energy 136.4 kJ/mol; a = 10.457 Å
   In (0.000, 0.000, 0.500): 12 Ni at 2.54 Å
   Ni (0.882, 0.118, 0.118): 3 B at 2.07 Å, 10 Ni at 2.39–2.58 Å
   Ni (0.172, 0.172, 0.500): 2 B at 2.10 Å, 11 Ni at 2.31–2.86 Å, 1 In at 2.54 Å
   Ni (0.750, 0.250, 0.750): 16 Ni at 2.39–2.86 Å
   B (0.000, 0.275, 0.500): 8 Ni at 2.07–2.10 Å
b) F-43m, 284.6 Å³ per formula unit, relative energy 0.0 kJ/mol; a = 10.442 Å
   In (0.500, 0.500, 0.500): 16 Ni at 2.50–2.89 Å
   Ni (0.919, 0.919, 0.249): 2 B at 2.07 Å, 11 Ni at 2.39–2.86 Å, 1 In at 2.89 Å
   Ni (0.750, 0.250, 0.750): 12 Ni at 2.49 Å
   Ni (0.871, 0.129, 0.129): 3 B at 2.10 Å, 10 Ni at 2.34–2.58 Å
   Ni (0.638, 0.362, 0.362): 3 B at 2.05 Å, 9 Ni at 2.43–2.65 Å, 1 In at 2.50 Å
   Ni (0.000, 0.000, 0.000): 16 Ni at 2.34–2.86 Å
   B (0.522, 0.250, 0.250): 8 Ni at 2.05–2.10 Å

* * *

# Crystal structures of NaInHBP2O9 (±2 kcal/mol)

A) P2_1/c, 164.2 Å³ per formula unit, relative energy 1.6 kcal/mol
   Na: 8 O at 2.34–2.99 Å
   In: 6 O at 2.11–2.22 Å
   B: 4 O at 1.45–1.47 Å
   P: 4 O at 1.49–1.56 Å
   H: 1 O at 0.97 Å
   O: 0 to 1 P at 1.49–1.56 Å, 0 to 1 In at 2.11–2.22 Å, 0 to 2 Na at 2.34–2.99 Å, 0 to 1 B at 1.45–1.47 Å, 0 to 1 H at 0.97 Å
B) P2_1/c, 164.4 Å³ per formula unit, relative energy 0.0 kcal/mol
   Na: 7 O at 2.39–2.76 Å
   In: 6 O at 2.10–2.19 Å
   B: 4 O at 1.46 Å
   P: 4 O at 1.49–1.57 Å
   H: 1 O at 0.97 Å
   O: 0 to 1 P at 1.49–1.57 Å, 0 to 1 In at 2.10–2.19 Å, 0 to 1 Na at 2.39–2.76 Å, 0 to 1 B at 1.46 Å, 0 to 1 H at 0.97 Å

* * *

# Crystal structures of NaBa2In (±7 meV/atom)

1) Fm-3m, 161.8 Å³ per formula unit, relative energy 0 meV/atom
   Ba: 4 Na at 3.75 Å, 4 In at 3.75 Å, 6 Ba at 4.32 Å
   Na: 8 Ba at 3.75 Å
   In: 8 Ba at 3.75 Å

2) P4/mmm, 161.8 Å³ per formula unit, relative energy 8 meV/atom
   Ba: 4 Na at 3.75 Å, 4 In at 3.75 Å, 6 Ba at 4.28–4.35 Å
   Na: 8 Ba at 3.75 Å
   In: 8 Ba at 3.75 Å

* * *

# Crystal structures of Ba3In2N4 (±1.4 kcal/mol)

1) C2/c, 177.7 Å³ per formula unit, energy above the lowest 2.7 kcal/mol; a = 12.093 Å, b = 9.453 Å, c = 6.222 Å, β = 91.6 °
   Ba (0.617, 0.362, 0.058): 6 N at 2.72–3.40 Å
   Ba (0.500, 0.104, 0.750): 6 N at 2.77–2.92 Å
   In (0.294, 0.882, 0.589): 4 N at 2.19–2.28 Å
   N (0.620, 0.320, 0.516): 2 In at 2.22–2.28 Å, 5 Ba at 2.88–3.40 Å
   N (0.337, 0.919, 0.929): 2 In at 2.19 Å, 4 Ba at 2.72–2.88 Å
2) Pnna, 181.6 Å³ per formula unit, energy above the lowest 0.0 kcal/mol; a = 6.412 Å, b = 11.173 Å, c = 10.138 Å
   Ba (0.110, 0.157, 0.914): 6 N at 2.66–3.44 Å
   Ba (0.250, 0.500, 0.903): 6 N at 2.86–3.06 Å
   In (0.250, 0.500, 0.232): 4 N at 2.18–2.20 Å, 2 In at 2.87 Å
   In (0.148, 0.250, 0.250): 4 N at 2.20–2.27 Å, 2 In at 2.87 Å
   N (0.374, 0.350, 0.118): 2 In at 2.18–2.27 Å, 5 Ba at 2.66–3.44 Å
   N (0.995, 0.408, 0.336): 2 In at 2.20 Å, 4 Ba at 2.69–3.06 Å

* * *

# Relaxed crystal structures (±5 kJ/mol per atom)

Ba11In6O3
Space group I4/mcm (No. 140), 80 atoms in the conventional cell
Cell: a = 15.340 Å, c = 11.061 Å
Ba ×16; neighbours 1 O at 2.76 Å, 7 In at 3.54–4.31 Å, 6 Ba at 3.85–4.01 Å
Ba ×8; neighbours 2 O at 2.80 Å, 5 In at 3.54–4.16 Å, 8 Ba at 3.85–4.01 Å
Ba ×16; neighbours 2 O at 2.68–2.74 Å, 4 In at 3.81–3.83 Å, 6 Ba at 3.85–3.88 Å
Ba ×4; neighbours 2 O at 2.77 Å, 4 In at 3.72 Å
In ×16; neighbours 1 In at 3.11 Å, 11 Ba at 3.54–4.31 Å
In ×8; neighbours 3 In at 2.84–3.11 Å, 7 Ba at 3.54–3.79 Å
O ×8; neighbours 6 Ba at 2.68–2.80 Å
O ×4; neighbours 6 Ba at 2.74–2.77 Å
Volume 650.7 Å³ per formula unit, formation energy -2301 kJ/mol

Ba2TmCl7
Space group P2_1/c (No. 14), 40 atoms in the conventional cell
Cell: a = 6.750 Å, b = 15.391 Å, c = 10.424 Å, β = 90.55 °
Ba ×4; neighbours 10 Cl at 3.06–3.96 Å
Ba ×4; neighbours 10 Cl at 3.06–3.97 Å
Tm ×4; neighbours 7 Cl at 2.63–2.75 Å
Cl ×4; neighbours 1 Tm at 2.68 Å, 2 Ba at 3.06 Å
Cl ×4; neighbours 1 Tm at 2.75 Å, 3 Ba at 3.19 Å
Cl ×4; neighbours 1 Tm at 2.63 Å, 3 Ba at 3.20–3.97 Å
Cl ×4; neighbours 1 Tm at 2.64 Å, 3 Ba at 3.25–3.96 Å
Cl ×4; neighbours 1 Tm at 2.73 Å, 3 Ba at 3.12–3.19 Å
Cl ×4; neighbours 1 Tm at 2.68 Å, 3 Ba at 3.14–3.27 Å
Cl ×4; neighbours 1 Tm at 2.68 Å, 3 Ba at 3.20–3.28 Å
Volume 270.7 Å³ per formula unit, formation energy -2757 kJ/mol

Er5Pb3
Space group P6_3/mcm (No. 193), 16 atoms in the conventional cell
Cell: a = 8.856 Å, c = 6.453 Å
Er ×4; neighbours 6 Pb at 3.16 Å, 8 Er at 3.23–3.82 Å
Er ×6; neighbours 5 Pb at 3.05–3.52 Å, 10 Er at 3.64–3.85 Å
Pb ×6; neighbours 9 Er at 3.05–3.52 Å
Volume 219.1 Å³ per formula unit, formation energy -548 kJ/mol
Same arrangement of atoms: Tm5Tl3, Tb5Bi3, Ho5Ge3, Tb5Sb3

BaSr2Tm6O12
Space group P-6 (No. 174), 21 atoms in the conventional cell
Cell: a = 10.174 Å, c = 3.387 Å
Ba ×1; neighbours 9 O at 2.77–3.04 Å
Sr ×1; neighbours 9 O at 2.55–3.16 Å
Sr ×1; neighbours 6 O at 2.52 Å
Tm ×3; neighbours 6 O at 2.19–2.33 Å
Tm ×3; neighbours 6 O at 2.20–2.30 Å
O ×3; neighbours 3 Tm at 2.19 Å, 1 Ba at 2.77 Å, 1 Sr at 3.16 Å
O ×3; neighbours 3 Tm at 2.24–2.26 Å, 2 Ba at 3.04 Å
O ×3; neighbours 3 Tm at 2.27–2.33 Å, 2 Sr at 2.52 Å
O ×3; neighbours 3 Tm at 2.25–2.30 Å, 2 Sr at 2.55 Å
Volume 303.6 Å³ per formula unit, formation energy -7483 kJ/mol

Rb2LiCeBr6
Space group Fm-3m (No. 225), 40 atoms in the conventional cell
Cell: a = 11.027 Å
Rb ×8; neighbours 12 Br at 3.90 Å
Li ×4; neighbours 6 Br at 2.66 Å
Ce ×4; neighbours 6 Br at 2.86 Å
Br ×24; neighbours 1 Li at 2.66 Å, 1 Ce at 2.86 Å, 4 Rb at 3.90 Å
Volume 335.2 Å³ per formula unit, formation energy -1968 kJ/mol
Same arrangement of atoms: Cs2AgInCl6, K2CuYBr6, Cs2AuSbI6, Ba2NdSbO6

ZrBi2
Space group Pnnm (No. 58), 24 atoms in the conventional cell
Cell: a = 10.219 Å, b = 15.501 Å, c = 3.981 Å
Zr ×4; neighbours 8 Bi at 3.05–3.17 Å, 5 Zr at 3.34–4.26 Å
Zr ×4; neighbours 9 Bi at 3.01–3.66 Å, 4 Zr at 3.98–4.26 Å
Bi ×4; neighbours 3 Bi at 3.06–3.20 Å, 3 Zr at 3.07–3.13 Å
Bi ×4; neighbours 4 Zr at 3.06–3.66 Å, 2 Bi at 3.27 Å
Bi ×4; neighbours 4 Zr at 3.04–3.17 Å, 4 Bi at 3.20–3.27 Å
Bi ×4; neighbours 6 Zr at 3.01–3.10 Å, 1 Bi at 3.30 Å
Volume 78.8 Å³ per formula unit, formation energy -115 kJ/mol

MgSi2
Space group C2/m (No. 12), 12 atoms in the conventional cell
Cell: a = 10.236 Å, b = 3.630 Å, c = 6.939 Å, β = 124.56 °
Mg ×4; neighbours 9 Si at 2.80–3.14 Å, 3 Mg at 3.09–3.42 Å
Si ×4; neighbours 3 Si at 2.39–2.55 Å, 5 Mg at 2.80–3.05 Å
Si ×4; neighbours 4 Si at 2.37–2.55 Å, 4 Mg at 3.00–3.14 Å
Volume 53.1 Å³ per formula unit, formation energy 39 kJ/mol

Nd3Te4
Space group I-43d (No. 220), 28 atoms in the conventional cell
Cell: a = 9.385 Å
Nd ×12; neighbours 8 Te at 3.17–3.33 Å, 8 Nd at 4.39 Å
Te ×16; neighbours 6 Nd at 3.17–3.33 Å
Volume 206.6 Å³ per formula unit, formation energy -1173 kJ/mol
Same arrangement of atoms: Sm3Te4, Np3As4, U3Sb4, La3Te4